Relaxed crystal structure (computed, ±0.03 eV/atom)

### PrSbO4
Space group P2_1/c (No. 14), 24 atoms in the conventional cell
Cell: a = 7.629 Å, b = 5.497 Å, c = 7.637 Å, β = 100.68 °
Pr ×4 at 0.1520 0.7286 0.4006
Sb ×4 at 0.3363 0.2324 0.1993
O ×4 at 0.1206 0.0231 0.1724
O ×4 at 0.3329 0.3550 0.4461
O ×4 at 0.1705 0.0023 0.6320
O ×4 at 0.5588 0.0866 0.7039
Volume 78.7 Å³ per formula unit, formation energy -2.651 eV/atom